## Crystal structures (computed, ±3 kJ/mol per atom)

### PbS3O10
Space group Pbcn (No. 60), 56 atoms in the conventional cell
Cell: a = 10.940 Å, b = 8.523 Å, c = 7.959 Å
Pb ×4; neighbours 8 O at 2.50–2.84 Å
S ×4; neighbours 4 O at 1.42–1.55 Å
S ×8; neighbours 4 O at 1.43–1.69 Å
O ×8; neighbours 1 S at 1.42 Å, 1 Pb at 2.84 Å
O ×8; neighbours 2 S at 1.55–1.69 Å
O ×8; neighbours 1 S at 1.44 Å, 1 Pb at 2.50 Å
O ×8; neighbours 1 S at 1.43 Å, 1 Pb at 2.61 Å
O ×8; neighbours 1 S at 1.43 Å, 1 Pb at 2.69 Å
Volume 185.5 Å³ per formula unit, formation energy −1912 kJ/mol

### Pb3SO6
Space group P-1 (No. 2), 20 atoms in the conventional cell
Cell: a = 5.845 Å, b = 7.435 Å, c = 7.440 Å, α = 85.36 °, β = 89.29 °, γ = 89.64 °
Pb ×2; neighbours 5 O at 2.35–3.01 Å
Pb ×2; neighbours 6 O at 2.21–2.85 Å
Pb ×2; neighbours 6 O at 2.22–2.88 Å
S ×2; neighbours 4 O at 1.47–1.49 Å
O ×2; neighbours 1 S at 1.48 Å, 2 Pb at 2.55–2.85 Å
O ×2; neighbours 4 Pb at 2.23–2.40 Å
O ×2; neighbours 1 S at 1.47 Å, 2 Pb at 2.76–2.82 Å
O ×2; neighbours 1 S at 1.49 Å, 3 Pb at 2.84–3.01 Å
O ×2; neighbours 1 S at 1.48 Å, 2 Pb at 2.49–2.85 Å
O ×2; neighbours 4 Pb at 2.21–2.37 Å
Volume 161.1 Å³ per formula unit, formation energy −1377 kJ/mol